Relaxed crystal structures (computed, ±0.03 eV/atom)

KNd9Si6O26
Space group P3 (No. 143), 42 atoms in the conventional cell
Cell: a = 9.505 Å, c = 7.075 Å
K ×1 at 0.6667 0.3333 0.0046
Nd ×3 at 0.7590 0.7682 0.2559
Nd ×3 at 0.2452 0.2329 0.7593
Nd ×1 at 0.6667 0.3333 0.5044
Nd ×1 at 0.3333 0.6667 0.0062
Nd ×1 at 0.3333 0.6667 0.5066
Si ×3 at 0.6290 0.0264 0.2593
Si ×3 at 0.3674 0.9688 0.7501
O ×1 at 0.0000 0.0000 0.2605
O ×1 at 0.0000 0.0000 0.7540
O ×3 at 0.5117 0.8290 0.2543
O ×3 at 0.4725 0.1620 0.7334
O ×3 at 0.7513 0.0849 0.4407
O ×3 at 0.2516 0.9093 0.9376
O ×3 at 0.7508 0.0798 0.0788
O ×3 at 0.2466 0.8914 0.5684
O ×3 at 0.5216 0.1141 0.2769
O ×3 at 0.4704 0.8734 0.7595
Volume 553.5 Å³ per formula unit, formation energy -3.600 eV/atom

KNdSn4O12
Space group Amm2 (No. 38), 36 atoms in the conventional cell
Cell: a = 8.105 Å, b = 8.185 Å, c = 7.793 Å
K ×2 at 0.5000 0.5000 0.4871
Nd ×2 at 0.0000 0.5000 0.0029
Sn ×8 at 0.7409 0.2670 0.7500
O ×8 at 0.7904 0.7274 0.0021
O ×4 at 0.8069 0.5000 0.7538
O ×4 at 0.7494 0.5000 0.2538
O ×4 at 0.5000 0.2657 0.7436
O ×4 at 0.0000 0.7097 0.2436
Volume 258.5 Å³ per formula unit, formation energy -1.595 eV/atom

KNdTiSnO6
Space group F-43m (No. 216), 40 atoms in the conventional cell
Cell: a = 7.873 Å
K ×4 at 0.2500 0.2500 0.2500
Nd ×4 at 0.2500 0.2500 0.7500
Ti ×4 at 0.0000 0.0000 0.5000
Sn ×4 at 0.0000 0.0000 0.0000
O ×24 at 0.2554 0.5000 0.5000
Volume 122.0 Å³ per formula unit, formation energy -2.785 eV/atom


KNdSnWO6
Space group R3m (No. 160), 30 atoms in the conventional cell
Cell: a = 6.135 Å, c = 14.137 Å
K ×3; neighbours 12 O at 2.84–3.09 Å
Nd ×3; neighbours 6 O at 2.25–2.45 Å
Sn ×3; neighbours 3 O at 2.14 Å
W ×3; neighbours 6 O at 1.81–2.08 Å
O ×9; neighbours 1 W at 2.08 Å, 1 Sn at 2.14 Å, 1 Nd at 2.25 Å, 2 K at 3.09 Å
O ×9; neighbours 1 W at 1.81 Å, 1 Nd at 2.45 Å, 2 K at 2.84–3.09 Å
Volume 153.6 Å³ per formula unit, formation energy −2.491 eV/atom
Same arrangement of atoms: KEuSnWO6, BaMnSnWO6, KMnBiWO6, KCeSnWO6

K2Nd2Ti3O10
Space group Fmm2 (No. 42), 68 atoms in the conventional cell
Cell: a = 5.436 Å, b = 29.276 Å, c = 5.446 Å
K ×8; neighbours 9 O at 2.73–3.07 Å
Nd ×8; neighbours 12 O at 2.45–2.98 Å
Ti ×8; neighbours 6 O at 1.74–2.20 Å
Ti ×4; neighbours 6 O at 1.87–1.98 Å
O ×8; neighbours 2 Ti at 1.89–2.20 Å, 4 Nd at 2.58–2.89 Å
O ×8; neighbours 1 Ti at 1.74 Å, 5 K at 2.73 Å
O ×16; neighbours 2 Ti at 1.96–1.98 Å, 2 Nd at 2.45–2.53 Å, 2 K at 3.07 Å
O ×8; neighbours 2 Ti at 1.87–1.98 Å, 4 Nd at 2.73–2.98 Å
Volume 216.7 Å³ per formula unit, formation energy −3.296 eV/atom

K3NdV2O8
Space group P2_1/m (No. 11), 28 atoms in the conventional cell
Cell: a = 7.488 Å, b = 5.883 Å, c = 9.856 Å, β = 90.57 °
K ×2; neighbours 11 O at 2.56–3.30 Å
K ×2; neighbours 10 O at 2.62–3.10 Å
K ×2; neighbours 9 O at 2.70–3.11 Å
Nd ×2; neighbours 7 O at 2.32–2.59 Å
V ×2; neighbours 4 O at 1.67–1.73 Å
V ×2; neighbours 4 O at 1.70–1.72 Å
O ×4; neighbours 1 V at 1.73 Å, 1 Nd at 2.32 Å, 4 K at 2.89–3.18 Å
O ×2; neighbours 1 V at 1.72 Å, 1 Nd at 2.45 Å, 4 K at 2.74–3.05 Å
O ×2; neighbours 1 V at 1.67 Å, 5 K at 2.62–3.25 Å
O ×4; neighbours 1 V at 1.72 Å, 1 Nd at 2.41 Å, 4 K at 2.82–3.30 Å
O ×2; neighbours 1 V at 1.70 Å, 1 Nd at 2.47 Å, 1 K at 2.56 Å
O ×2; neighbours 1 V at 1.71 Å, 1 Nd at 2.59 Å, 4 K at 2.70–3.05 Å
Volume 217.1 Å³ per formula unit, formation energy −2.727 eV/atom

KNdV4O12
Space group Cm (No. 8), 36 atoms in the conventional cell
Cell: a = 10.256 Å, b = 6.504 Å, c = 7.671 Å, β = 91.60 °
K ×2; neighbours 10 O at 2.57–3.43 Å
Nd ×2; neighbours 8 O at 2.40–2.49 Å
V ×4; neighbours 5 O at 1.65–2.39 Å
V ×4; neighbours 5 O at 1.65–2.25 Å
O ×4; neighbours 1 V at 1.66 Å, 1 Nd at 2.41 Å, 1 K at 3.09 Å
O ×4; neighbours 1 V at 1.65 Å, 1 Nd at 2.49 Å, 1 K at 2.95 Å
O ×2; neighbours 2 V at 1.87 Å, 1 Nd at 2.40 Å
O ×2; neighbours 2 V at 1.80 Å, 1 K at 2.62 Å
O ×2; neighbours 2 V at 1.80 Å, 1 K at 2.57 Å
O ×2; neighbours 2 V at 1.85 Å, 1 Nd at 2.48 Å
O ×4; neighbours 2 V at 1.65–2.25 Å, 2 K at 2.65–3.43 Å
O ×4; neighbours 2 V at 1.68–2.39 Å, 1 Nd at 2.43 Å
Volume 255.7 Å³ per formula unit, formation energy −2.568 eV/atom